Relaxed crystal structures (computed, machine-learned potential, ±5 kJ/mol per atom)

### Cd4Al6TeO12
Space group I-43m (No. 217), 46 atoms in the conventional cell
Cell: a = 8.926 Å
Al ×12; neighbours 4 O at 1.75 Å
Cd ×8; neighbours 3 O at 2.19 Å, 1 Te at 2.77 Å
Te ×2; neighbours 4 Cd at 2.77 Å
O ×24; neighbours 2 Al at 1.75 Å, 1 Cd at 2.19 Å
Volume 355.6 Å³ per formula unit, formation energy −5929 kJ/mol

### Pm2CdAl
Space group Fm-3m (No. 225), 16 atoms in the conventional cell
Cell: a = 7.441 Å
Pm ×8; neighbours 4 Cd at 3.22 Å, 4 Al at 3.22 Å, 6 Pm at 3.72 Å
Al ×4; neighbours 8 Pm at 3.22 Å
Cd ×4; neighbours 8 Pm at 3.22 Å
Volume 103.0 Å³ per formula unit, formation energy −155 kJ/mol


Relaxed crystal structures (±1.2 kcal/mol per atom)

Rh2CdAl
Space group P4/mmm (No. 123), 4 atoms in the conventional cell
Cell: a = 4.363 Å, c = 3.065 Å
Al ×1 at 0.5000 0.5000 0.5000; neighbours 8 Rh at 2.67 Å, 4 Cd at 3.08 Å
Cd ×1 at 0.0000 0.0000 0.5000; neighbours 8 Rh at 2.67 Å, 2 Cd at 3.06 Å, 4 Al at 3.08 Å
Rh ×2 at 0.0000 0.5000 0.0000; neighbours 4 Al at 2.67 Å, 4 Cd at 2.67 Å, 6 Rh at 3.06–3.08 Å
Volume 58.3 Å³ per formula unit, formation energy -52 kcal/mol

CdAl2S4
Space group Fd-3m (No. 227), 56 atoms in the conventional cell, origin choice 2
Cell: a = 10.227 Å
Al ×16 at 0.7500 0.2500 0.0000; neighbours 6 S at 2.42 Å
Cd ×8 at 0.8750 0.3750 0.3750; neighbours 4 S at 2.47 Å
S ×32 at 0.2642 0.9858 0.9858; neighbours 3 Al at 2.42 Å, 1 Cd at 2.47 Å
Volume 133.7 Å³ per formula unit, formation energy -194 kcal/mol

Zn3CdAl8S16
Space group R3m (No. 160), 84 atoms in the conventional cell
Cell: a = 7.101 Å, c = 34.791 Å
Al ×3 at 0.3333 0.6667 0.4166; neighbours 6 S at 2.39–2.42 Å
Al ×3 at 0.6667 0.3333 0.5832; neighbours 6 S at 2.41 Å
Al ×9 at 0.8336 0.1664 0.6658; neighbours 6 S at 2.38–2.43 Å
Al ×9 at 0.4994 0.5006 0.5008; neighbours 6 S at 2.38–2.43 Å
Zn ×3 at 0.0000 0.0000 0.5625; neighbours 4 S at 2.31–2.33 Å
Zn ×3 at 0.0000 0.0000 0.4373; neighbours 4 S at 2.35 Å
Zn ×3 at 0.3333 0.6667 0.6044; neighbours 4 S at 2.34 Å
Cd ×3 at 0.6667 0.3333 0.3964; neighbours 4 S at 2.43 Å
S ×3 at 0.6667 0.3333 0.4665; neighbours 3 Al at 2.38 Å, 1 Cd at 2.44 Å
S ×3 at 0.0000 0.0000 0.6289; neighbours 1 Zn at 2.31 Å, 3 Al at 2.42 Å
S ×9 at 0.4813 0.5187 0.3721; neighbours 3 Al at 2.38 Å, 1 Cd at 2.43 Å
S ×9 at 0.8207 0.1793 0.5405; neighbours 1 Zn at 2.33 Å, 3 Al at 2.41 Å
S ×3 at 0.0000 0.0000 0.3697; neighbours 1 Zn at 2.35 Å, 3 Al at 2.43 Å
S ×3 at 0.3333 0.6667 0.5371; neighbours 1 Zn at 2.34 Å, 3 Al at 2.40 Å
S ×9 at 0.1800 0.8200 0.4601; neighbours 1 Zn at 2.35 Å, 3 Al at 2.42 Å
S ×9 at 0.5131 0.4869 0.6264; neighbours 1 Zn at 2.34 Å, 3 Al at 2.41 Å
Volume 506.4 Å³ per formula unit, formation energy -814 kcal/mol

Sc2CdAl
Space group Fm-3m (No. 225), 16 atoms in the conventional cell
Cell: a = 6.878 Å
Sc ×8 at 0.7500 0.2500 0.7500; neighbours 4 Cd at 2.98 Å, 4 Al at 2.98 Å, 6 Sc at 3.44 Å
Al ×4 at 0.5000 0.5000 0.5000; neighbours 8 Sc at 2.98 Å
Cd ×4 at 0.0000 0.0000 0.0000; neighbours 8 Sc at 2.98 Å
Volume 81.4 Å³ per formula unit, formation energy -35 kcal/mol

CdAl2Se4
Space group I-4 (No. 82), 14 atoms in the conventional cell
Cell: a = 5.730 Å, c = 10.675 Å
Al ×2 at 0.0000 0.0000 0.5000; neighbours 4 Se at 2.39 Å
Al ×2 at 0.5000 0.0000 0.7500; neighbours 4 Se at 2.39 Å
Cd ×2 at 0.0000 0.5000 0.7500; neighbours 4 Se at 2.63 Å
Se ×8 at 0.2727 0.2362 0.6120; neighbours 2 Al at 2.39 Å, 1 Cd at 2.63 Å
Volume 175.3 Å³ per formula unit, formation energy -163 kcal/mol

Sm2CdAl
Space group Fm-3m (No. 225), 16 atoms in the conventional cell
Cell: a = 7.415 Å
Sm ×8 at 0.2500 0.2500 0.7500; neighbours 4 Al at 3.21 Å, 4 Cd at 3.21 Å, 6 Sm at 3.71 Å
Al ×4 at 0.0000 0.5000 0.5000; neighbours 8 Sm at 3.21 Å
Cd ×4 at 0.0000 0.0000 0.5000; neighbours 8 Sm at 3.21 Å
Volume 101.9 Å³ per formula unit, formation energy -37 kcal/mol